# Relaxed crystal structures (calculated, ±3 kJ/mol per atom)

Li2Zr4As3P3O24
Space group Pc (No. 7), 72 atoms in the conventional cell
Cell: a = 8.937 Å, b = 9.025 Å, c = 15.218 Å, β = 124.27 °
Li ×2 at 0.9824 0.9793 0.1826; neighbours 4 O at 1.98–2.02 Å
Li ×2 at 0.0395 0.5304 0.8251; neighbours 4 O at 1.98–2.03 Å
Zr ×2 at 0.3583 0.7691 0.1172; neighbours 6 O at 2.05–2.08 Å
Zr ×2 at 0.6372 0.7253 0.8810; neighbours 6 O at 2.01–2.11 Å
Zr ×2 at 0.1433 0.2076 0.8848; neighbours 6 O at 1.99–2.13 Å
Zr ×2 at 0.8537 0.3005 0.1147; neighbours 6 O at 2.00–2.12 Å
As ×2 at 0.2461 0.1286 0.1475; neighbours 4 O at 1.65–1.68 Å
As ×2 at 0.7526 0.3712 0.8511; neighbours 4 O at 1.65–1.68 Å
As ×2 at 0.5451 0.0047 0.0139; neighbours 4 O at 1.65–1.68 Å
P ×2 at 0.4545 0.4992 0.9868; neighbours 4 O at 1.52–1.55 Å
P ×2 at 0.9724 0.8505 0.8565; neighbours 4 O at 1.52–1.55 Å
P ×2 at 0.0259 0.6493 0.1438; neighbours 4 O at 1.51–1.55 Å
O ×2 at 0.1417 0.8032 0.9617; neighbours 1 P at 1.52 Å, 1 Zr at 2.07 Å
O ×2 at 0.8581 0.6897 0.0363; neighbours 1 P at 1.51 Å, 1 Zr at 2.08 Å
O ×2 at 0.1702 0.1692 0.0216; neighbours 1 As at 1.67 Å, 1 Zr at 1.99 Å
O ×2 at 0.8282 0.3326 0.9770; neighbours 1 As at 1.67 Å, 1 Zr at 2.00 Å
O ×2 at 0.0083 0.0009 0.8222; neighbours 1 P at 1.55 Å, 1 Li at 2.01 Å, 1 Zr at 2.13 Å
O ×2 at 0.9948 0.5003 0.1816; neighbours 1 P at 1.55 Å, 1 Li at 2.01 Å, 1 Zr at 2.11 Å
O ×2 at 0.0574 0.2294 0.7241; neighbours 1 P at 1.54 Å, 1 Li at 1.98 Å, 1 Zr at 2.12 Å
O ×2 at 0.9362 0.2694 0.2739; neighbours 1 P at 1.55 Å, 1 Li at 1.98 Å, 1 Zr at 2.12 Å
O ×2 at 0.3885 0.1294 0.9354; neighbours 1 As at 1.66 Å, 1 Zr at 2.00 Å
O ×2 at 0.6060 0.3876 0.0573; neighbours 1 P at 1.54 Å, 1 Zr at 2.03 Å
O ×2 at 0.2695 0.4190 0.9200; neighbours 1 P at 1.55 Å, 1 Li at 1.99 Å, 1 Zr at 2.13 Å
O ×2 at 0.7498 0.0850 0.0865; neighbours 1 As at 1.68 Å, 1 Li at 1.99 Å, 1 Zr at 2.09 Å
O ×2 at 0.2729 0.9464 0.1665; neighbours 1 As at 1.66 Å, 1 Zr at 2.08 Å
O ×2 at 0.7068 0.5501 0.8260; neighbours 1 As at 1.66 Å, 1 Zr at 2.04 Å
O ×2 at 0.4443 0.6090 0.0595; neighbours 1 P at 1.53 Å, 1 Zr at 2.05 Å
O ×2 at 0.5477 0.8847 0.9329; neighbours 1 As at 1.65 Å, 1 Zr at 2.01 Å
O ×2 at 0.5762 0.7353 0.2706; neighbours 1 As at 1.65 Å, 1 Zr at 2.05 Å
O ×2 at 0.4299 0.7715 0.7270; neighbours 1 As at 1.65 Å, 1 Zr at 2.05 Å
O ×2 at 0.9213 0.3445 0.8350; neighbours 1 As at 1.68 Å, 1 Li at 2.03 Å, 1 Zr at 2.08 Å
O ×2 at 0.0848 0.1696 0.1677; neighbours 1 As at 1.68 Å, 1 Li at 2.02 Å, 1 Zr at 2.11 Å
O ×2 at 0.5034 0.9287 0.0969; neighbours 1 As at 1.65 Å, 1 Zr at 2.07 Å
O ×2 at 0.4920 0.5751 0.9120; neighbours 1 P at 1.52 Å, 1 Zr at 2.11 Å
O ×2 at 0.1910 0.6370 0.1391; neighbours 1 P at 1.52 Å, 1 Zr at 2.08 Å
O ×2 at 0.8104 0.8614 0.8640; neighbours 1 P at 1.52 Å, 1 Zr at 2.10 Å
Volume 507.2 Å³ per formula unit, formation energy -9389 kJ/mol

Cu3SbP4O16
Space group Pm (No. 6), 24 atoms in the conventional cell
Cell: a = 4.752 Å, b = 5.790 Å, c = 9.598 Å, β = 91.85 °
Cu ×1 at 0.0663 0.5000 0.2722; neighbours 6 O at 1.91–2.04 Å
Cu ×1 at 0.3947 0.5000 0.7881; neighbours 6 O at 1.86–2.45 Å
Cu ×1 at 0.5951 0.0000 0.2306; neighbours 6 O at 1.88–2.29 Å
Sb ×1 at 0.9319 0.0000 0.7144; neighbours 6 O at 1.91–2.06 Å, 1 P at 2.79 Å
P ×1 at 0.1271 0.0000 0.4053; neighbours 4 O at 1.51–1.61 Å
P ×1 at 0.3709 0.0000 0.9139; neighbours 4 O at 1.47–1.58 Å, 1 Sb at 2.79 Å
P ×1 at 0.6188 0.5000 0.0934; neighbours 4 O at 1.51–1.56 Å
P ×1 at 0.8895 0.5000 0.5797; neighbours 4 O at 1.48–1.60 Å
O ×1 at 0.2016 0.0000 0.5706; neighbours 1 P at 1.61 Å, 1 Sb at 1.91 Å
O ×2 at 0.2663 0.7875 0.3434; neighbours 1 P at 1.53 Å, 2 Cu at 2.02–2.29 Å
O ×1 at 0.1981 0.5000 0.6163; neighbours 1 P at 1.50 Å, 1 Cu at 1.87 Å
O ×1 at 0.3064 0.5000 0.1166; neighbours 1 P at 1.51 Å, 1 Cu at 1.91 Å
O ×2 at 0.2005 0.8016 0.8365; neighbours 1 P at 1.58 Å, 1 Cu at 2.04 Å, 1 Sb at 2.06 Å
O ×1 at 0.3526 0.0000 0.0661; neighbours 1 P at 1.47 Å, 1 Cu at 1.92 Å
O ×1 at 0.6577 0.5000 0.9360; neighbours 1 P at 1.53 Å, 1 Cu at 1.86 Å
O ×2 at 0.7839 0.2964 0.1641; neighbours 1 P at 1.56 Å, 2 Cu at 2.04 Å
O ×1 at 0.6780 0.0000 0.8688; neighbours 1 P at 1.54 Å, 1 Sb at 1.94 Å
O ×1 at 0.8096 0.0000 0.3992; neighbours 1 P at 1.51 Å, 1 Cu at 1.88 Å
O ×2 at 0.7424 0.2876 0.6560; neighbours 1 P at 1.60 Å, 1 Sb at 1.97 Å, 1 Cu at 2.45 Å
O ×1 at 0.8155 0.5000 0.4287; neighbours 1 P at 1.48 Å, 1 Cu at 1.95 Å
Volume 263.9 Å³ per formula unit, formation energy -4204 kJ/mol

* * *

# Relaxed crystal structures (±0.05 eV per atom)

Li2Co2MnO6
Space group P-1 (No. 2), 22 atoms in the conventional cell
Cell: a = 5.620 Å, b = 5.862 Å, c = 6.308 Å, α = 105.53 °, β = 101.56 °, γ = 91.26 °
Li ×2 at 0.7836 0.8645 0.8704
Li ×1 at 0.5000 0.5000 0.5000
Li ×1 at 0.0000 0.5000 0.5000
Mn ×1 at 0.5000 0.0000 0.5000
Mn ×1 at 0.0000 0.0000 0.5000
Co ×2 at 0.8340 0.3340 0.8377
Co ×2 at 0.3340 0.3353 0.8342
O ×2 at 0.5742 0.1084 0.8144
O ×2 at 0.0727 0.1076 0.8171
O ×2 at 0.7437 0.7748 0.4944
O ×2 at 0.2416 0.7745 0.4857
O ×2 at 0.4050 0.4448 0.1516
O ×2 at 0.9114 0.4485 0.1551
Volume 97.8 Å³ per formula unit, formation energy -19.45 eV per formula unit

---

Ni10Al3Ga3
Space group Pm (No. 6), 16 atoms in the conventional cell
Cell: a = 4.998 Å, b = 3.731 Å, c = 9.996 Å, β = 96.88 °
Al ×1 at 0.2807 0.0000 0.3589
Al ×1 at 0.2804 0.0000 0.8606
Al ×1 at 0.7189 0.0000 0.1404
Ga ×1 at 0.7185 0.0000 0.6410
Ga ×1 at 0.0001 0.5000 0.9998
Ga ×1 at 0.0030 0.5000 0.4986
Ni ×1 at 0.7756 0.0000 0.3870
Ni ×1 at 0.7749 0.0000 0.8885
Ni ×1 at 0.2246 0.0000 0.1123
Ni ×1 at 0.2244 0.0000 0.6124
Ni ×1 at 0.9994 0.5000 0.2494
Ni ×1 at 0.0002 0.5000 0.7500
Ni ×1 at 0.5005 0.5000 0.0004
Ni ×1 at 0.5009 0.5000 0.4997
Ni ×1 at 0.4996 0.5000 0.2500
Ni ×1 at 0.4982 0.5000 0.7511
Volume 185.1 Å³ per formula unit, formation energy -8.08 eV per formula unit

---

Nb2P
Space group Cm (No. 8), 108 atoms in the conventional cell
Cell: a = 28.595 Å, b = 3.393 Å, c = 18.409 Å, β = 90.80 °
Nb ×2 at 0.1602 0.0000 0.2412
Nb ×2 at 0.2995 0.0000 0.3942
Nb ×2 at 0.3486 0.0000 0.6547
Nb ×2 at 0.1907 0.5000 0.6646
Nb ×2 at 0.5858 0.0000 0.8804
Nb ×2 at 0.1625 0.5000 0.4905
Nb ×2 at 0.0990 0.5000 0.1420
Nb ×2 at 0.5492 0.5000 0.2371
Nb ×2 at 0.1949 0.5000 0.8356
Nb ×2 at 0.3510 0.0000 0.8355
Nb ×2 at 0.4578 0.5000 0.4187
Nb ×2 at 0.5030 0.0000 0.0125
Nb ×2 at 0.5845 0.0000 0.6216
Nb ×2 at 0.3997 0.0000 0.3249
Nb ×2 at 0.1347 0.0000 0.7550
Nb ×2 at 0.4950 0.0000 0.3160
Nb ×2 at 0.2421 0.0000 0.5674
Nb ×2 at 0.2216 0.5000 0.1588
Nb ×2 at 0.2187 0.5000 0.3336
Nb ×2 at 0.4682 0.0000 0.6394
Nb ×2 at 0.4752 0.0000 0.1660
Nb ×2 at 0.4695 0.0000 0.8474
Nb ×2 at 0.3230 0.5000 0.5297
Nb ×2 at 0.2560 0.0000 0.7482
Nb ×2 at 0.3993 0.5000 0.1064
Nb ×2 at 0.3219 0.5000 0.2510
Nb ×2 at 0.1047 0.5000 0.3340
Nb ×2 at 0.4049 0.5000 0.7437
Nb ×2 at 0.5292 0.0000 0.4774
Nb ×2 at 0.1728 0.5000 0.0011
Nb ×2 at 0.4098 0.0000 0.9884
Nb ×2 at 0.5543 0.0000 0.7494
Nb ×2 at 0.2515 0.0000 0.9306
Nb ×2 at 0.3102 0.0000 0.1035
Nb ×2 at 0.3975 0.0000 0.4969
Nb ×2 at 0.3327 0.5000 0.9667
P ×2 at 0.3651 0.5000 0.4036
P ×2 at 0.1613 0.0000 0.1006
P ×2 at 0.2460 0.5000 0.4613
P ×2 at 0.4087 0.5000 0.8876
P ×2 at 0.5237 0.5000 0.5782
P ×2 at 0.5231 0.5000 0.9159
P ×2 at 0.5478 0.5000 0.3821
P ×2 at 0.2564 0.5000 0.0367
P ×2 at 0.2560 0.0000 0.2484
P ×2 at 0.1605 0.0000 0.3877
P ×2 at 0.5328 0.5000 0.1026
P ×2 at 0.4914 0.5000 0.7434
P ×2 at 0.1494 0.0000 0.9060
P ×2 at 0.4059 0.5000 0.5995
P ×2 at 0.2858 0.5000 0.8401
P ×2 at 0.2820 0.5000 0.6557
P ×2 at 0.1462 0.0000 0.5903
P ×2 at 0.3805 0.0000 0.1961
Volume 49.6 Å³ per formula unit, formation energy -2.06 eV per formula unit